Relaxed crystal structures (calculated, ±5 kJ/mol per atom)

LiCN
Space group Pnma (No. 62), 12 atoms in the conventional cell
Cell: a = 8.696 Å, b = 3.643 Å, c = 6.530 Å
Li ×4; neighbours 3 N at 2.05–2.14 Å
C ×4; neighbours 1 N at 1.17 Å
N ×4; neighbours 1 C at 1.17 Å, 3 Li at 2.05–2.14 Å
Volume 51.7 Å³ per formula unit, formation energy -106 kJ/mol

---

V6GaGe
Space group Pm-3 (No. 200), 8 atoms in the conventional cell
Cell: a = 4.778 Å
V ×6; neighbours 10 V at 2.37–2.93 Å, 2 Ge at 2.67 Å, 2 Ga at 2.67 Å
Ga ×1; neighbours 12 V at 2.67 Å
Ge ×1; neighbours 12 V at 2.67 Å
Volume 109.1 Å³ per formula unit, formation energy -223 kJ/mol

---

Cr3SbO8
Space group Cc (No. 9), 48 atoms in the conventional cell
Cell: a = 5.822 Å, b = 9.956 Å, c = 9.113 Å, β = 91.47 °
Cr ×4; neighbours 6 O at 1.94–2.00 Å
Cr ×4; neighbours 6 O at 1.86–1.97 Å
Cr ×4; neighbours 6 O at 1.81–2.04 Å
Sb ×4; neighbours 6 O at 1.92–2.03 Å
O ×4; neighbours 1 Sb at 1.92 Å, 2 Cr at 1.96–2.02 Å
O ×4; neighbours 2 Cr at 1.95–1.97 Å, 1 Sb at 1.99 Å
O ×4; neighbours 3 Cr at 1.88–1.95 Å
O ×4; neighbours 3 Cr at 1.81–1.94 Å
O ×4; neighbours 2 Cr at 1.87–2.04 Å, 1 Sb at 1.98 Å
O ×4; neighbours 2 Cr at 1.86–1.98 Å, 1 Sb at 2.03 Å
O ×4; neighbours 2 Cr at 1.93–1.97 Å, 1 Sb at 2.02 Å
O ×4; neighbours 2 Cr at 1.86–2.00 Å, 1 Sb at 1.97 Å
Volume 132.0 Å³ per formula unit, formation energy -2158 kJ/mol

---

CeRh2As2
Space group P4/nmm (No. 129), 10 atoms in the conventional cell
Cell: a = 4.251 Å, c = 9.876 Å
Ce ×2; neighbours 9 As at 3.22–3.86 Å, 9 Rh at 3.26–3.60 Å, 4 Ce at 4.25 Å
As ×2; neighbours 4 Rh at 2.43 Å, 4 Ce at 3.23 Å
As ×2; neighbours 5 Rh at 2.41–2.52 Å, 5 Ce at 3.22–3.86 Å
Rh ×2; neighbours 4 As at 2.52 Å, 4 Rh at 3.01 Å, 4 Ce at 3.29 Å
Rh ×2; neighbours 5 As at 2.41 Å, 5 Ce at 3.26–3.60 Å
Volume 89.2 Å³ per formula unit, formation energy -513 kJ/mol

---

KRu2P2
Space group I4/mmm (No. 139), 10 atoms in the conventional cell
Cell: a = 4.006 Å, c = 12.203 Å
K ×2; neighbours 8 P at 3.42 Å, 8 Ru at 3.65 Å, 4 K at 4.01 Å
P ×4; neighbours 4 Ru at 2.30 Å, 4 K at 3.42 Å
Ru ×4; neighbours 4 P at 2.30 Å, 4 Ru at 2.83 Å, 4 K at 3.65 Å
Volume 97.9 Å³ per formula unit, formation energy -273 kJ/mol

---

RbCuBr3
Space group Pm-3m (No. 221), 5 atoms in the conventional cell
Cell: a = 5.090 Å
Rb ×1; neighbours 12 Br at 3.60 Å
Cu ×1; neighbours 6 Br at 2.54 Å
Br ×3; neighbours 2 Cu at 2.54 Å, 4 Rb at 3.60 Å
Volume 131.9 Å³ per formula unit, formation energy -504 kJ/mol


Relaxed crystal structures (±1.2 kcal/mol per atom)

Ba3La2B4O12
Space group Pnma (No. 62), 84 atoms in the conventional cell
Cell: a = 7.759 Å, b = 16.707 Å, c = 8.950 Å
Ba ×4 at 0.8274 0.2500 0.4670
Ba ×8 at 0.1768 0.1249 0.6581
La ×8 at 0.4689 0.5850 0.6716
B ×8 at 0.3204 0.4634 0.9530
B ×4 at 0.9818 0.2500 0.8887
B ×4 at 0.7271 0.2500 0.1367
O ×8 at 0.1068 0.5355 0.3127
O ×8 at 0.6745 0.9908 0.5207
O ×4 at 0.9025 0.2500 0.7515
O ×8 at 0.1221 0.9149 0.5666
O ×4 at 0.3467 0.7500 0.9995
O ×8 at 0.4698 0.8224 0.4537
O ×8 at 0.2420 0.8226 0.7914
Volume 290.0 Å³ per formula unit, formation energy -1580 kcal/mol

ScOs3
Space group I4/mmm (No. 139), 8 atoms in the conventional cell
Cell: a = 3.891 Å, c = 7.977 Å
Sc ×2 at 0.5000 0.5000 0.5000
Os ×4 at 0.5000 0.0000 0.7500
Os ×2 at 0.5000 0.5000 0.0000
Volume 60.4 Å³ per formula unit, formation energy 14 kcal/mol

ThUS2
Space group R-3m (No. 166), 12 atoms in the conventional cell
Cell: a = 3.948 Å, c = 19.448 Å
Th ×3 at 0.0000 0.0000 0.0000
U ×3 at 0.6667 0.3333 0.8333
S ×6 at 0.0000 0.0000 0.7535
Volume 87.5 Å³ per formula unit, formation energy -176 kcal/mol

CrGa2S4
Space group C2/m (No. 12), 14 atoms in the conventional cell
Cell: a = 6.414 Å, b = 3.630 Å, c = 12.204 Å, β = 94.14 °
Cr ×2 at 0.5000 0.5000 0.5000
Ga ×4 at 0.8594 0.5000 0.2110
S ×4 at 0.8430 0.5000 0.3897
S ×4 at 0.8206 0.5000 0.8708
Volume 141.7 Å³ per formula unit, formation energy -136 kcal/mol

MgV3OF11
Space group P1 (No. 1), 16 atoms in the conventional cell
Cell: a = 5.012 Å, b = 5.903 Å, c = 7.174 Å, α = 95.83 °, β = 101.17 °, γ = 95.86 °
Mg ×1 at 0.9010 0.5069 0.8154
V ×1 at 0.9601 0.0053 0.9874
V ×1 at 0.3846 0.8345 0.6133
V ×1 at 0.5988 0.1731 0.3627
O ×1 at 0.6719 0.0206 0.8421
F ×1 at 0.1185 0.2999 0.9423
F ×1 at 0.5370 0.5835 0.7173
F ×1 at 0.1087 0.8166 0.7877
F ×1 at 0.3404 0.1353 0.5275
F ×1 at 0.8594 0.3109 0.5754
F ×1 at 0.1321 0.6771 0.4289
F ×1 at 0.6593 0.8877 0.4478
F ×1 at 0.8757 0.1475 0.2216
F ×1 at 0.5053 0.4243 0.2974
F ×1 at 0.3442 0.0074 0.1521
F ×1 at 0.8868 0.7061 0.0471
Volume 205.5 Å³ per formula unit, formation energy -1120 kcal/mol

NaHfZrP3O12
Space group P3 (No. 143), 108 atoms in the conventional cell
Cell: a = 8.797 Å, c = 22.524 Å
Na ×1 at 0.0000 0.0000 0.4999
Na ×1 at 0.0000 0.0000 0.9999
Na ×1 at 0.6667 0.3333 0.8336
Na ×1 at 0.6667 0.3333 0.3330
Na ×1 at 0.3333 0.6667 0.1663
Na ×1 at 0.3333 0.6667 0.6670
Hf ×1 at 0.0000 0.0000 0.3545
Hf ×1 at 0.0000 0.0000 0.8555
Hf ×1 at 0.6667 0.3333 0.1880
Hf ×1 at 0.6667 0.3333 0.9781
Hf ×1 at 0.3333 0.6667 0.0216
Hf ×1 at 0.3333 0.6667 0.8121
Zr ×1 at 0.0000 0.0000 0.6454
Zr ×1 at 0.0000 0.0000 0.1444
Zr ×1 at 0.6667 0.3333 0.6889
Zr ×1 at 0.6667 0.3333 0.4782
Zr ×1 at 0.3333 0.6667 0.5215
Zr ×1 at 0.3333 0.6667 0.3112
P ×3 at 0.2927 0.0012 0.2497
P ×3 at 0.2918 0.2925 0.7507
P ×3 at 0.9590 0.3334 0.5835
P ×3 at 0.9588 0.6245 0.0830
P ×3 at 0.6255 0.6668 0.9169
P ×3 at 0.6265 0.9588 0.4163
O ×3 at 0.1994 0.0131 0.3051
O ×3 at 0.1984 0.1869 0.8060
O ×3 at 0.8004 0.9873 0.6952
O ×3 at 0.8014 0.8126 0.1943
O ×3 at 0.8655 0.3450 0.6390
O ×3 at 0.8657 0.5196 0.1385
O ×3 at 0.4687 0.3223 0.0276
O ×3 at 0.4679 0.1460 0.5281
O ×3 at 0.5325 0.6794 0.9722
O ×3 at 0.5334 0.8535 0.4718
O ×3 at 0.1344 0.6552 0.3610
O ×3 at 0.1342 0.4801 0.8615
O ×3 at 0.0231 0.8314 0.4138
O ×3 at 0.0227 0.1924 0.9144
O ×3 at 0.9773 0.1698 0.5857
O ×3 at 0.9777 0.8068 0.0851
O ×3 at 0.6888 0.1628 0.7484
O ×3 at 0.6902 0.5253 0.2473
O ×3 at 0.6441 0.5032 0.9192
O ×3 at 0.6452 0.1410 0.4187
O ×3 at 0.3572 0.4981 0.0807
O ×3 at 0.3561 0.8590 0.5813
O ×3 at 0.3115 0.8377 0.2520
O ×3 at 0.3101 0.4745 0.7531
Volume 251.6 Å³ per formula unit, formation energy -1271 kcal/mol

Y3Ni5Al19
Space group Cmcm (No. 63), 108 atoms in the conventional cell
Cell: a = 4.050 Å, b = 15.883 Å, c = 26.946 Å
Y ×4 at 0.0000 0.3892 0.7500
Y ×8 at 0.0000 0.1668 0.6354
Al ×8 at 0.5000 0.0936 0.4630
Al ×8 at 0.5000 0.4324 0.0312
Al ×8 at 0.0000 0.2349 0.9713
Al ×8 at 0.0000 0.4628 0.3989
Al ×8 at 0.5000 0.0802 0.7018
Al ×8 at 0.0000 0.2223 0.1936
Al ×8 at 0.0000 0.0350 0.1746
Al ×4 at 0.0000 0.1958 0.7500
Al ×8 at 0.0000 0.2085 0.0888
Al ×8 at 0.0000 0.3707 0.8647
Ni ×8 at 0.0000 0.3406 0.4579
Ni ×8 at 0.0000 0.0533 0.4152
Ni ×4 at 0.5000 0.4528 0.2500
Volume 433.3 Å³ per formula unit, formation energy -326 kcal/mol

WS2
Space group P-6m2 (No. 187), 9 atoms in the conventional cell
Cell: a = 3.150 Å, c = 27.671 Å
W ×1 at 0.6667 0.3333 0.0000
W ×2 at 0.0000 0.0000 0.7769
S ×2 at 0.6667 0.3333 0.7202
S ×2 at 0.6667 0.3333 0.1663
S ×2 at 0.0000 0.0000 0.9433
Volume 79.3 Å³ per formula unit, formation energy -60 kcal/mol